## Crystal structures of IrCl3 (computed, from a machine-learned potential, ±3 kJ/mol)

A) C2/m, 87.5 Å³ per formula unit, energy above the lowest 0.6 kJ/mol; a = 5.995 Å, b = 10.387 Å, c = 5.936 Å, β = 108.8 °
   Ir (0.500, 0.333, 0.500): 6 Cl at 2.35 Å
   Cl (0.248, 0.326, 0.731): 2 Ir at 2.35 Å
   Cl (0.776, 0.000, 0.267): 2 Ir at 2.35 Å
B) Fddd, 87.7 Å³ per formula unit, energy above the lowest 0.0 kJ/mol; a = 6.907 Å, b = 9.797 Å, c = 20.737 Å; origin choice 2
   Ir (0.375, 0.375, 0.292): 6 Cl at 2.35 Å
   Cl (0.645, 0.875, 0.375): 2 Ir at 2.35 Å
   Cl (0.134, 0.364, 0.538): 2 Ir at 2.35 Å
C) P6_3mc, 104.1 Å³ per formula unit, energy above the lowest 230.6 kJ/mol; a = 8.475 Å, c = 3.347 Å
   Ir (0.667, 0.333, 0.273): 6 Cl at 2.33–2.48 Å
   Cl (0.432, 0.216, 0.742): 2 Ir at 2.33–2.48 Å

## Crystal structures of IrIn3 (±0.6 kcal/mol)

a) Pnma, 80.7 Å³ per formula unit, relative energy 0.0 kcal/mol
   In: 3 Ir at 2.72–2.76 Å, 9 In at 3.01–3.55 Å
   In: 3 Ir at 2.73–2.92 Å, 10 In at 3.11–3.55 Å
   Ir: 9 In at 2.72–2.92 Å
b) P4_2/mnm, 86.8 Å³ per formula unit, relative energy 1.5 kcal/mol
   In: 3 Ir at 2.64–2.76 Å, 6 In at 2.96–3.50 Å
   In: 2 Ir at 2.64 Å, 8 In at 3.18–3.22 Å
   Ir: 8 In at 2.64–2.76 Å, 1 Ir at 3.07 Å

## Crystal structures of IrN2 (±1.9 kJ/mol)

a) Cm, 45.3 Å³ per formula unit, energy above the lowest 131.1 kJ/mol; a = 5.303 Å, b = 2.814 Å, c = 12.148 Å, β = 90.9 °
   Ir (0.179, 0.500, 0.858): 3 N at 1.98–2.01 Å
   Ir (0.325, 0.000, 0.142): 3 N at 1.98–2.01 Å
   N (0.498, 0.500, 0.545): 1 N at 1.10 Å
   N (0.496, 0.500, 0.455): 1 N at 1.10 Å
   N (0.004, 0.000, 0.056): 1 N at 1.36 Å, 3 Ir at 1.98–2.01 Å
   N (0.499, 0.500, 0.944): 1 N at 1.36 Å, 3 Ir at 1.98–2.01 Å
b) Pa-3, 27.7 Å³ per formula unit, energy above the lowest 50.3 kJ/mol; a = 4.803 Å
   Ir (0.500, 0.500, 0.000): 6 N at 2.08 Å
   N (0.084, 0.916, 0.416): 1 N at 1.39 Å, 3 Ir at 2.08 Å
c) P2_1/c, 27.2 Å³ per formula unit, energy above the lowest 0.0 kJ/mol; a = 4.819 Å, b = 4.878 Å, c = 4.861 Å, β = 107.8 °
   Ir (0.733, 0.500, 0.220): 6 N at 2.03–2.10 Å, 1 Ir at 2.58 Å
   N (0.825, 0.912, 0.157): 1 N at 1.43 Å, 3 Ir at 2.07–2.10 Å
   N (0.685, 0.402, 0.800): 1 N at 1.43 Å, 3 Ir at 2.03–2.04 Å
d) Pmmm, 32.4 Å³ per formula unit, energy above the lowest 30.3 kJ/mol; a = 2.741 Å, b = 3.178 Å, c = 3.723 Å
   Ir (0.000, 0.000, 0.000): 4 N at 2.02 Å
   N (0.000, 0.500, 0.334): 1 N at 1.24 Å, 2 Ir at 2.02 Å
e) Pnnm, 27.1 Å³ per formula unit, energy above the lowest 16.5 kJ/mol; a = 4.042 Å, b = 4.866 Å, c = 2.757 Å
   Ir (0.500, 0.000, 0.500): 6 N at 2.05–2.08 Å
   N (0.370, 0.407, 0.500): 1 N at 1.39 Å, 3 Ir at 2.05–2.08 Å

## Crystal structures of IrN7ClO6 (±10 kJ/mol)

a) P1, 270.8 Å³ per formula unit, energy above the lowest 0.0 kJ/mol
   Ir: 3 N at 1.75 Å
   N: 0 to 1 Ir at 1.75 Å, 0 to 2 O at 1.12–1.20 Å, 0 to 1 Cl at 2.06 Å
   Cl: 1 N at 2.06 Å
   O: 1 N at 1.12–1.20 Å
b) Cm, 266.8 Å³ per formula unit, energy above the lowest 710.7 kJ/mol
   Ir: 4 N at 1.73–1.97 Å
   N: 0 to 3 O at 1.22–1.25 Å, 0 to 1 Ir at 1.73–1.97 Å, 0 to 1 Cl at 1.65 Å
   Cl: 1 N at 1.65 Å
   O: 1 N at 1.22–1.25 Å

## Crystal structures of IrN9O12 (±3 kcal/mol)

a) P1, 344.1 Å³ per formula unit, relative energy 0.0 kcal/mol; a = 7.505 Å, b = 7.803 Å, c = 7.816 Å, α = 87.3 °, β = 61.6 °, γ = 61.4 °
   Ir: 3 O at 1.74–1.98 Å, 1 N at 1.79 Å
   N: 0 to 2 O at 1.11–1.58 Å, 0 to 1 Ir at 1.79 Å, 0 to 1 N at 1.13 Å
   O: 0 to 1 N at 1.11–1.58 Å, 0 to 1 Ir at 1.74–1.98 Å

b) P1, 340.8 Å³ per formula unit, relative energy 192.0 kcal/mol; a = 6.676 Å, b = 7.026 Å, c = 7.411 Å, α = 87.0 °, β = 86.8 °, γ = 79.4 °
   Ir: 4 O at 1.72–2.41 Å, 1 N at 2.04 Å
   N: 0 to 2 O at 1.09–1.33 Å, 0 to 1 Ir at 2.04 Å
   O: 0 to 1 N at 1.09–1.33 Å, 0 to 1 Ir at 1.72–2.41 Å

c) P1, 348.5 Å³ per formula unit, relative energy 10.5 kcal/mol; a = 7.299 Å, b = 7.414 Å, c = 7.894 Å, α = 64.5 °, β = 66.2 °, γ = 87.4 °
   Ir: 5 O at 1.72–2.02 Å
   N: 0 to 2 N at 1.10–1.28 Å, 0 to 2 O at 1.12–1.38 Å
   O: 0 to 1 Ir at 1.72–2.02 Å, 0 to 1 N at 1.12–1.38 Å, 0 to 1 O at 1.25 Å

## Crystal structures of IrNb15S32 (±7 meV/atom)

A) P1, 917.4 Å³ per formula unit, energy above the lowest 0 meV/atom
   Nb: 6 S at 2.33–2.65 Å
   Ir: 6 S at 2.39–2.44 Å
   S: 2 to 3 Nb at 2.33–2.65 Å, 0 to 1 Ir at 2.39–2.44 Å
B) P1, 915.4 Å³ per formula unit, energy above the lowest 0 meV/atom
   Nb: 6 S at 2.34–2.60 Å
   Ir: 6 S at 2.39 Å
   S: 2 to 3 Nb at 2.34–2.60 Å, 0 to 1 Ir at 2.39 Å